# Relaxed crystal structures (computed, ±5 kJ/mol per atom)

YAl2Si2
Space group P-3m1 (No. 164), 5 atoms in the conventional cell
Cell: a = 4.169 Å, c = 6.555 Å
Y ×1; neighbours 6 Si at 2.95 Å, 6 Al at 3.35 Å, 6 Y at 4.17 Å
Al ×2; neighbours 4 Si at 2.49–2.52 Å, 3 Y at 3.35 Å
Si ×2; neighbours 4 Al at 2.49–2.52 Å, 3 Y at 2.95 Å
Volume 98.6 Å³ per formula unit, formation energy -201 kJ/mol
Same arrangement of atoms: TmAl2Ge2, HoAl2Ge2, CeAl2Si2, GdAl2Si2

Rb2PdI6
Space group Pnma (No. 62), 36 atoms in the conventional cell
Cell: a = 7.777 Å, b = 12.166 Å, c = 14.484 Å
Rb ×8; neighbours 11 I at 3.61–4.40 Å
Pd ×4; neighbours 6 I at 2.60–3.30 Å
I ×4; neighbours 1 I at 2.80 Å, 1 Pd at 3.17 Å, 2 Rb at 3.81 Å
I ×4; neighbours 2 I at 2.80–3.22 Å, 4 Rb at 3.82–4.40 Å
I ×4; neighbours 1 Pd at 2.66 Å, 1 I at 3.22 Å, 4 Rb at 3.73–4.27 Å
I ×4; neighbours 2 Pd at 2.60–3.30 Å, 4 Rb at 3.64–4.08 Å
I ×8; neighbours 1 Pd at 2.64 Å, 4 Rb at 3.61–4.09 Å
Volume 342.6 Å³ per formula unit, formation energy -753 kJ/mol

MgMo2W2Te2Se4S2
Space group R3m (No. 160), 39 atoms in the conventional cell
Cell: a = 3.291 Å, c = 86.739 Å
Mg ×3; neighbours 1 Se at 2.91 Å, 1 Te at 3.09 Å
Te ×3; neighbours 3 Mo at 2.68 Å, 1 Mg at 3.09 Å, 6 Te at 3.29 Å
Te ×3; neighbours 3 Mo at 2.68 Å, 6 Te at 3.29 Å
Mo ×3; neighbours 6 Te at 2.68 Å, 6 Mo at 3.29 Å
Mo ×3; neighbours 6 Se at 2.52 Å
W ×3; neighbours 6 S at 2.44 Å
W ×3; neighbours 6 Se at 2.53 Å
Se ×3; neighbours 3 W at 2.53 Å, 1 Mg at 2.91 Å
Se ×3; neighbours 3 Mo at 2.52 Å
Se ×3; neighbours 3 Mo at 2.52 Å
Se ×3; neighbours 3 W at 2.53 Å
S ×3; neighbours 3 W at 2.44 Å
S ×3; neighbours 3 W at 2.44 Å
Volume 271.2 Å³ per formula unit, formation energy -690 kJ/mol

Fe11H12Si4O27
Space group P1 (No. 1), 54 atoms in the conventional cell
Cell: a = 5.434 Å, b = 8.943 Å, c = 11.834 Å, α = 92.67 °, β = 90.04 °, γ = 107.66 °
Fe ×1; neighbours 4 O at 1.85–1.88 Å
Fe ×1; neighbours 4 O at 1.85–1.89 Å
Fe ×1; neighbours 6 O at 2.06–2.20 Å
Fe ×1; neighbours 6 O at 1.99–2.06 Å
Fe ×1; neighbours 6 O at 2.05–2.19 Å
Fe ×1; neighbours 6 O at 2.04–2.18 Å
Fe ×1; neighbours 6 O at 2.04–2.20 Å
Fe ×1; neighbours 6 O at 2.04–2.18 Å
Fe ×1; neighbours 6 O at 1.99–2.06 Å
Fe ×1; neighbours 6 O at 2.07–2.20 Å
Fe ×1; neighbours 6 O at 2.05–2.19 Å
Si ×1; neighbours 4 O at 1.61–1.64 Å
Si ×1; neighbours 4 O at 1.61–1.66 Å
Si ×1; neighbours 4 O at 1.61–1.64 Å
Si ×1; neighbours 4 O at 1.61–1.66 Å
H ×1; neighbours 1 O at 0.96 Å
H ×1; neighbours 1 O at 0.96 Å
H ×1; neighbours 1 O at 0.96 Å
H ×1; neighbours 1 O at 0.98 Å
H ×1; neighbours 1 O at 0.97 Å
H ×1; neighbours 1 O at 0.98 Å
H ×1; neighbours 1 O at 0.97 Å
H ×1; neighbours 1 O at 0.98 Å
H ×1; neighbours 1 O at 0.98 Å
H ×1; neighbours 1 O at 0.98 Å
H ×1; neighbours 1 O at 0.97 Å
H ×1; neighbours 1 O at 0.98 Å
O ×1; neighbours 1 Si at 1.61 Å, 3 Fe at 2.11–2.19 Å
O ×1; neighbours 4 Fe at 1.85–2.09 Å
O ×1; neighbours 1 Si at 1.64 Å, 3 Fe at 2.06–2.20 Å
O ×1; neighbours 1 Si at 1.62 Å, 3 Fe at 2.10–2.19 Å
O ×1; neighbours 1 Si at 1.64 Å, 3 Fe at 2.06–2.20 Å
O ×1; neighbours 4 Fe at 1.85–2.10 Å
O ×1; neighbours 1 H at 0.96 Å, 3 Fe at 2.04–2.16 Å
O ×1; neighbours 1 H at 0.96 Å, 3 Fe at 2.06–2.11 Å
O ×1; neighbours 1 H at 0.96 Å, 3 Fe at 2.05–2.15 Å
O ×1; neighbours 2 Si at 1.66 Å
O ×1; neighbours 1 Si at 1.61 Å, 1 Fe at 1.86 Å
O ×1; neighbours 1 Si at 1.61 Å, 1 Fe at 1.87 Å
O ×1; neighbours 1 Si at 1.61 Å, 1 Fe at 1.88 Å
O ×1; neighbours 2 Si at 1.64 Å
O ×1; neighbours 1 Si at 1.61 Å, 1 Fe at 1.89 Å
O ×1; neighbours 2 Si at 1.66 Å
O ×1; neighbours 1 Si at 1.61 Å, 1 Fe at 1.87 Å
O ×1; neighbours 1 Si at 1.61 Å, 1 Fe at 1.86 Å
O ×1; neighbours 1 H at 0.98 Å, 3 Fe at 2.04–2.08 Å
O ×1; neighbours 1 H at 0.97 Å, 3 Fe at 2.01–2.13 Å
O ×1; neighbours 1 H at 0.98 Å, 3 Fe at 1.99–2.12 Å
O ×1; neighbours 1 H at 0.97 Å, 3 Fe at 2.02–2.13 Å
O ×1; neighbours 1 H at 0.98 Å, 3 Fe at 2.00–2.12 Å
O ×1; neighbours 1 H at 0.98 Å, 3 Fe at 2.04–2.07 Å
O ×1; neighbours 1 H at 0.98 Å, 3 Fe at 2.04–2.08 Å
O ×1; neighbours 1 H at 0.97 Å, 3 Fe at 2.00–2.14 Å
O ×1; neighbours 1 H at 0.98 Å, 3 Fe at 2.00–2.12 Å
Volume 547.4 Å³ per formula unit, formation energy -9352 kJ/mol

Sm2PdSb3
Space group P2/m (No. 10), 6 atoms in the conventional cell
Cell: a = 4.204 Å, b = 4.246 Å, c = 9.186 Å, β = 97.54 °
Sm ×2; neighbours 8 Sb at 3.14–4.09 Å, 2 Pd at 3.23–3.48 Å, 6 Sm at 4.20–4.68 Å
Sb ×2; neighbours 2 Pd at 2.64 Å, 2 Sb at 3.11–3.15 Å, 4 Sm at 3.14–3.20 Å
Sb ×1; neighbours 2 Sb at 3.11 Å, 8 Sm at 3.16–4.09 Å
Pd ×1; neighbours 4 Sb at 2.64 Å, 4 Sm at 3.23–3.48 Å
Volume 162.5 Å³ per formula unit, formation energy -520 kJ/mol

Ta6Cr3Co3C2
Space group Imm2 (No. 44), 56 atoms in the conventional cell
Cell: a = 8.033 Å, b = 8.052 Å, c = 11.385 Å
Ta ×2; neighbours 2 C at 2.17 Å, 2 Co at 2.78 Å, 4 Cr at 2.88 Å, 8 Ta at 2.98–3.14 Å
Ta ×2; neighbours 2 C at 2.15 Å, 4 Co at 2.79–2.86 Å, 2 Cr at 2.87 Å, 8 Ta at 2.99–3.12 Å
Ta ×8; neighbours 2 C at 2.16 Å, 3 Co at 2.78–2.89 Å, 3 Cr at 2.86–2.89 Å, 8 Ta at 2.98–3.14 Å
Ta ×2; neighbours 2 C at 2.16 Å, 4 Co at 2.78–2.90 Å, 2 Cr at 2.86 Å, 8 Ta at 2.99–3.11 Å
Ta ×2; neighbours 2 C at 2.16 Å, 4 Cr at 2.77–2.91 Å, 2 Co at 2.89 Å, 8 Ta at 2.98–3.11 Å
Ta ×8; neighbours 2 C at 2.16 Å, 3 Co at 2.75–2.89 Å, 3 Cr at 2.78–2.89 Å, 8 Ta at 2.98–3.11 Å
Cr ×4; neighbours 5 Co at 2.39–2.43 Å, 1 Cr at 2.44 Å, 6 Ta at 2.87–2.91 Å
Cr ×4; neighbours 4 Co at 2.40–2.48 Å, 2 Cr at 2.46 Å, 6 Ta at 2.86–2.89 Å
Cr ×4; neighbours 4 Cr at 2.44–2.53 Å, 2 Co at 2.53 Å, 6 Ta at 2.77–2.89 Å
Co ×4; neighbours 5 Cr at 2.43–2.53 Å, 1 Co at 2.50 Å, 6 Ta at 2.75–2.89 Å
Co ×4; neighbours 3 Cr at 2.39 Å, 3 Co at 2.49 Å, 6 Ta at 2.79–2.90 Å
Co ×4; neighbours 3 Cr at 2.42 Å, 3 Co at 2.49 Å, 6 Ta at 2.78–2.89 Å
C ×4; neighbours 6 Ta at 2.16–2.17 Å
C ×4; neighbours 6 Ta at 2.15 Å
Volume 184.1 Å³ per formula unit, formation energy -511 kJ/mol

Cu2MnGaSe4
Space group I-4 (No. 82), 16 atoms in the conventional cell
Cell: a = 5.575 Å, c = 11.285 Å
Mn ×2; neighbours 4 Se at 2.50 Å
Ga ×2; neighbours 4 Se at 2.41 Å
Cu ×2; neighbours 4 Se at 2.39 Å
Cu ×2; neighbours 4 Se at 2.40 Å
Se ×8; neighbours 2 Cu at 2.39 Å, 1 Ga at 2.41 Å, 1 Mn at 2.50 Å
Volume 175.4 Å³ per formula unit, formation energy -452 kJ/mol
Same arrangement of atoms: Cu2ZnGeTe4

Li3Bi
Space group P6_3/mmc (No. 194), 8 atoms in the conventional cell
Cell: a = 4.730 Å, c = 8.418 Å
Li ×4; neighbours 7 Li at 2.75–3.10 Å, 4 Bi at 2.84–3.06 Å
Li ×2; neighbours 3 Bi at 2.73 Å, 6 Li at 3.06 Å
Bi ×2; neighbours 11 Li at 2.73–3.06 Å
Volume 81.6 Å³ per formula unit, formation energy -241 kJ/mol
Same arrangement of atoms: Mg3Pt, Mg3Pd, MgHg3, Na3Bi


# Relaxed crystal structures (±0.03 eV/atom)

Li3Fe4B4O12
Space group P1 (No. 1), 46 atoms in the conventional cell
Cell: a = 5.168 Å, b = 8.880 Å, c = 11.172 Å, α = 113.00 °, β = 102.76 °, γ = 90.00 °
Li ×1 at 0.0293 0.0100 0.3596; neighbours 4 O at 1.87–2.05 Å
Li ×1 at 0.2424 0.2538 0.8498; neighbours 4 O at 1.93–2.03 Å
Li ×1 at 0.4811 0.5091 0.6660; neighbours 4 O at 1.87–2.04 Å
Li ×1 at 0.2608 0.2381 0.1564; neighbours 4 O at 1.86–2.09 Å
Li ×1 at 0.5256 0.5348 0.4064; neighbours 4 O at 1.92–2.02 Å
Li ×1 at 0.7631 0.7432 0.1587; neighbours 4 O at 1.90–2.05 Å
Fe ×1 at 0.0296 0.3583 0.3841; neighbours 5 O at 1.96–2.20 Å
Fe ×1 at 0.2628 0.9308 0.8829; neighbours 5 O at 1.92–2.07 Å
Fe ×1 at 0.4960 0.1500 0.6320; neighbours 5 O at 1.90–2.06 Å
Fe ×1 at 0.2463 0.5553 0.1278; neighbours 5 O at 1.93–2.21 Å
Fe ×1 at 0.7660 0.4548 0.8877; neighbours 5 O at 1.90–2.35 Å
Fe ×1 at 0.5325 0.8488 0.3841; neighbours 5 O at 1.94–2.23 Å
Fe ×1 at 0.9598 0.6652 0.6367; neighbours 5 O at 1.94–2.22 Å
Fe ×1 at 0.7467 0.0637 0.1273; neighbours 5 O at 1.95–2.28 Å
B ×1 at 0.0198 0.6861 0.3754; neighbours 3 O at 1.37–1.38 Å
B ×1 at 0.2594 0.6017 0.8762; neighbours 3 O at 1.35–1.39 Å
B ×1 at 0.4642 0.8111 0.6301; neighbours 3 O at 1.37 Å
B ×1 at 0.2422 0.8968 0.1343; neighbours 3 O at 1.37–1.39 Å
B ×1 at 0.5292 0.1882 0.3825; neighbours 3 O at 1.37–1.40 Å
B ×1 at 0.7674 0.1055 0.8792; neighbours 3 O at 1.37–1.40 Å
B ×1 at 0.9955 0.3243 0.6335; neighbours 3 O at 1.37–1.40 Å
B ×1 at 0.7387 0.3974 0.1308; neighbours 3 O at 1.36–1.39 Å
O ×1 at 0.0339 0.1016 0.8842; neighbours 1 B at 1.37 Å, 1 Fe at 1.92 Å, 1 Li at 1.93 Å
O ×1 at 0.1017 0.7193 0.8536; neighbours 1 B at 1.39 Å, 2 Fe at 1.93–2.22 Å
O ×1 at 0.1585 0.4875 0.9148; neighbours 1 B at 1.39 Å, 2 Fe at 1.99–2.15 Å, 1 Li at 2.00 Å
O ×1 at 0.1496 0.2068 0.6536; neighbours 1 B at 1.37 Å, 1 Fe at 1.90 Å, 1 Li at 2.01 Å
O ×1 at 0.0957 0.4379 0.5958; neighbours 1 B at 1.38 Å, 1 Li at 1.98 Å, 2 Fe at 2.05–2.13 Å
O ×1 at 0.2500 0.8420 0.6875; neighbours 1 B at 1.37 Å, 2 Fe at 1.99 Å
O ×1 at 0.2653 0.6584 0.3444; neighbours 1 B at 1.38 Å, 1 Li at 1.92 Å, 2 Fe at 2.03–2.21 Å
O ×1 at 0.5085 0.5964 0.8558; neighbours 1 B at 1.35 Å, 1 Fe at 1.90 Å, 1 Li at 1.92 Å
O ×1 at 0.6215 0.2125 0.8330; neighbours 1 B at 1.40 Å, 1 Li at 2.03 Å, 2 Fe at 2.04–2.08 Å
O ×1 at 0.4146 0.0846 0.4286; neighbours 1 B at 1.40 Å, 1 Li at 1.98 Å, 2 Fe at 2.06–2.08 Å
O ×1 at 0.3919 0.3117 0.3631; neighbours 1 B at 1.37 Å, 2 Li at 1.93–2.09 Å, 1 Fe at 1.96 Å
O ×1 at 0.6372 0.0092 0.9226; neighbours 1 B at 1.37 Å, 2 Fe at 1.95–2.08 Å
O ×1 at 0.3413 0.0046 0.0881; neighbours 1 B at 1.39 Å, 1 Li at 1.99 Å, 2 Fe at 2.07 Å
O ×1 at 0.5748 0.6651 0.6054; neighbours 1 B at 1.37 Å, 2 Li at 1.87–2.02 Å, 1 Fe at 1.94 Å
O ×1 at 0.5620 0.9253 0.5916; neighbours 1 B at 1.38 Å, 2 Fe at 1.92–2.11 Å
O ×1 at 0.4019 0.7865 0.1645; neighbours 1 B at 1.37 Å, 1 Li at 1.92 Å, 2 Fe at 2.06–2.23 Å
O ×1 at 0.4742 0.3821 0.1265; neighbours 1 B at 1.36 Å, 1 Li at 1.86 Å, 1 Fe at 1.93 Å
O ×1 at 0.7396 0.3340 0.6560; neighbours 1 B at 1.40 Å, 2 Fe at 1.96–2.35 Å, 1 Li at 2.04 Å
O ×1 at 0.7718 0.1610 0.3510; neighbours 1 B at 1.37 Å, 1 Li at 1.90 Å, 2 Fe at 2.06–2.28 Å
O ×1 at 0.9019 0.5833 0.4181; neighbours 1 B at 1.38 Å, 1 Li at 1.96 Å, 2 Fe at 2.02–2.21 Å
O ×1 at 0.8932 0.8159 0.3618; neighbours 1 B at 1.37 Å, 2 Li at 1.87–2.05 Å, 1 Fe at 1.94 Å
O ×1 at 0.8405 0.5166 0.0973; neighbours 1 B at 1.39 Å, 1 Li at 1.93 Å, 2 Fe at 2.06–2.13 Å
O ×1 at 0.9054 0.2928 0.1673; neighbours 1 B at 1.38 Å, 1 Li at 1.92 Å, 2 Fe at 2.03–2.20 Å
O ×1 at 0.9925 0.9086 0.1570; neighbours 1 B at 1.37 Å, 2 Li at 1.90–2.05 Å, 1 Fe at 1.95 Å
Volume 229.1 Å³ per formula unit, formation energy -2.221 eV/atom

Li2Ni3O3F2
Space group I4/mmm (No. 139), 20 atoms in the conventional cell
Cell: a = 2.912 Å, c = 20.552 Å
Li ×4 at 0.5000 0.5000 0.2006; neighbours 5 F at 1.97–2.06 Å, 1 O at 2.03 Å
Ni ×4 at 0.5000 0.5000 0.3991; neighbours 5 O at 2.06 Å, 1 F at 2.11 Å
Ni ×2 at 0.5000 0.5000 0.0000; neighbours 6 O at 2.06–2.10 Å
O ×4 at 0.0000 0.0000 0.3980; neighbours 1 Li at 2.03 Å, 5 Ni at 2.06–2.10 Å
O ×2 at 0.5000 0.5000 0.5000; neighbours 6 Ni at 2.06 Å
F ×4 at 0.0000 0.0000 0.2038; neighbours 5 Li at 1.97–2.06 Å, 1 Ni at 2.11 Å
Volume 87.2 Å³ per formula unit, formation energy -1.977 eV/atom

Sn3F8
Space group P2_1/c (No. 14), 22 atoms in the conventional cell
Cell: a = 5.144 Å, b = 5.288 Å, c = 13.415 Å, β = 112.54 °
Sn ×4 at 0.6437 0.5534 0.1675; neighbours 5 F at 2.09–2.61 Å
Sn ×2 at 0.0000 0.5000 0.5000; neighbours 6 F at 1.94–1.98 Å
F ×4 at 0.5802 0.8901 0.2474; neighbours 2 Sn at 2.09–2.17 Å
F ×4 at 0.6533 0.6943 0.4576; neighbours 2 Sn at 1.94–2.61 Å
F ×4 at 0.0104 0.9591 0.8564; neighbours 2 Sn at 1.96–2.51 Å
F ×4 at 0.2220 0.8120 0.5538; neighbours 2 Sn at 1.98–2.24 Å
Volume 168.5 Å³ per formula unit, formation energy -2.535 eV/atom